## Lowest-energy products of mixtures of solids, 0 K (calculated)

2 UCl6 + 3 Th -> 2 U + 3 ThCl4   -14.71 ± 0.3 eV
Li2O + V: no products of lower energy found
IrS2 + HfS2: no products of lower energy found
CrI3 + AgI: no products of lower energy found
Li2S + MgS: no products of lower energy found
2 BaTe + CdTe -> Ba2CdTe3   -0.01 ± 0.18 eV
BF3 + HoF3: no products of lower energy found
4 PBr5 + 5 Ti -> 4 P + 5 TiBr4   -23.47 ± 0.6 eV
HgI2 + 2 Na -> Hg + 2 NaI   -4.92 ± 0.1 eV
CaS + OsS2: no products of lower energy found